## UIr2Ge2 polymorphs (computed, from a machine-learned potential, ±7 meV/atom)

a) I4/mmm, 86.4 Å³ per formula unit, relative energy 28 meV/atom
   U: 10 Ge at 3.14–3.93 Å, 8 Ir at 3.29 Å, 4 U at 4.09 Å
   Ge: 1 Ge at 2.45 Å, 4 Ir at 2.45 Å, 5 U at 3.14–3.93 Å
   Ir: 4 Ge at 2.45 Å, 4 Ir at 2.89 Å, 4 U at 3.29 Å

b) P4/nmm, 87.2 Å³ per formula unit, relative energy 0 meV/atom
   U: 9 Ir at 3.17–3.79 Å, 9 Ge at 3.18–3.89 Å, 4 U at 4.16 Å
   Ge: 4 Ir at 2.45 Å, 4 U at 3.24 Å
   Ge: 5 Ir at 2.39–2.48 Å, 5 U at 3.18–3.89 Å
   Ir: 4 Ge at 2.48 Å, 4 Ir at 2.94 Å, 4 U at 3.29 Å
   Ir: 5 Ge at 2.39–2.45 Å, 5 U at 3.17–3.79 Å

## UMn3 polymorphs (±0.6 kcal/mol)

1) I4/mmm, 62.9 Å³ per formula unit, relative energy 3.4 kcal/mol; a = 3.905 Å, c = 8.253 Å
   U (0.500, 0.500, 0.500): 14 Mn at 2.76–4.13 Å, 4 U at 3.91 Å
   Mn (0.500, 0.500, 0.000): 6 U at 2.76–4.13 Å, 8 Mn at 2.84 Å
   Mn (0.500, 0.000, 0.250): 8 Mn at 2.76–2.84 Å, 4 U at 2.84 Å
2) Pm-3m, 62.2 Å³ per formula unit, relative energy 0.0 kcal/mol; a = 3.961 Å
   U (0.500, 0.500, 0.500): 12 Mn at 2.80 Å, 6 U at 3.96 Å
   Mn (0.500, 0.000, 0.000): 4 U at 2.80 Å, 8 Mn at 2.80 Å

## UMnAl polymorphs (±0.5 kcal/mol)

1) Amm2, 51.3 Å³ per formula unit, relative energy 1.1 kcal/mol; a = 8.753 Å, b = 5.293 Å, c = 8.852 Å
   U (0.290, 0.000, 0.650): 4 U at 2.83–3.67 Å, 5 Mn at 2.93–3.11 Å, 7 Al at 3.05–3.22 Å
   U (0.187, 0.000, 0.347): 4 U at 2.83–3.29 Å, 7 Mn at 3.02–3.12 Å, 5 Al at 3.10–3.20 Å
   Mn (0.000, 0.258, 0.594): 4 Mn at 2.56–2.73 Å, 2 Al at 2.58 Å, 6 U at 2.93–3.05 Å
   Mn (0.250, 0.000, 0.999): 4 Al at 2.60–2.67 Å, 2 Mn at 2.67 Å, 6 U at 2.99–3.12 Å
   Al (0.500, 0.000, 0.161): 4 Al at 2.57 Å, 2 Mn at 2.61 Å, 6 U at 3.20–3.22 Å
   Al (0.500, 0.746, 0.408): 4 Al at 2.57–2.69 Å, 2 Mn at 2.67 Å, 6 U at 3.10–3.21 Å
   Al (0.000, 0.000, 0.842): 6 Mn at 2.58–2.60 Å, 6 U at 3.05–3.11 Å

2) Amm2, 51.6 Å³ per formula unit, relative energy 0.7 kcal/mol; a = 8.266 Å, b = 5.333 Å, c = 9.365 Å
   U (0.316, 0.000, 0.669): 5 Mn at 3.01–3.07 Å, 4 U at 3.04–3.44 Å, 7 Al at 3.08–3.18 Å
   U (0.162, 0.500, 0.828): 4 U at 2.68–3.44 Å, 7 Mn at 2.98–3.15 Å, 5 Al at 3.12–3.20 Å
   Mn (0.500, 0.500, 0.671): 6 Al at 2.62–2.77 Å, 6 U at 3.07–3.15 Å
   Mn (0.000, 0.238, 0.586): 4 Mn at 2.54–2.79 Å, 2 Al at 2.56 Å, 6 U at 2.98–3.04 Å
   Mn (0.000, 0.000, 0.830): 2 Al at 2.57 Å, 4 Mn at 2.62–2.77 Å, 6 U at 2.99–3.01 Å
   Al (0.242, 0.500, 0.503): 4 Mn at 2.56–2.65 Å, 2 Al at 2.67 Å, 6 U at 3.12–3.20 Å
   Al (0.500, 0.257, 0.915): 4 Al at 2.59–2.74 Å, 2 Mn at 2.62–2.77 Å, 6 U at 3.08–3.18 Å

3) Imma, 50.7 Å³ per formula unit, relative energy 0.0 kcal/mol; a = 5.108 Å, b = 5.494 Å, c = 7.224 Å
   U (0.000, 0.250, 0.651): 6 Mn at 2.87–3.10 Å, 4 U at 2.93–3.51 Å, 6 Al at 3.11–3.17 Å
   Mn (0.500, 0.500, 0.500): 4 Al at 2.60 Å, 2 Mn at 2.75 Å, 6 U at 2.87–3.10 Å
   Al (0.750, 0.250, 0.250): 2 Al at 2.55 Å, 4 Mn at 2.60 Å, 6 U at 3.11–3.17 Å